## Relaxed crystal structures (computed, machine-learned potential, ±1.2 kcal/mol per atom)

TbAg2Cd
Space group Fm-3m (No. 225), 16 atoms in the conventional cell
Cell: a = 6.907 Å
Tb ×4 at 0.5000 0.0000 0.5000; neighbours 8 Ag at 2.99 Å, 6 Cd at 3.45 Å
Cd ×4 at 0.5000 0.5000 0.5000; neighbours 8 Ag at 2.99 Å, 6 Tb at 3.45 Å
Ag ×8 at 0.2500 0.2500 0.7500; neighbours 4 Cd at 2.99 Å, 4 Tb at 2.99 Å, 6 Ag at 3.45 Å
Volume 82.4 Å³ per formula unit, formation energy -25 kcal/mol

---

NaMgCr3O8
Space group P1 (No. 1), 13 atoms in the conventional cell
Cell: a = 5.136 Å, b = 5.168 Å, c = 6.446 Å, α = 90.26 °, β = 90.09 °, γ = 114.85 °
Na ×1 at 0.0091 0.0061 0.9910; neighbours 6 O at 2.30–2.40 Å
Mg ×1 at 0.6645 0.3404 0.2611; neighbours 4 O at 1.96–2.01 Å
Cr ×1 at 0.6468 0.3616 0.7395; neighbours 4 O at 1.68–1.78 Å
Cr ×1 at 0.0075 0.0058 0.4986; neighbours 6 O at 1.94–2.02 Å
Cr ×1 at 0.3473 0.6507 0.2685; neighbours 4 O at 1.59–1.82 Å
O ×1 at 0.2824 0.2357 0.7069; neighbours 2 Cr at 1.72–1.94 Å, 1 Na at 2.32 Å
O ×1 at 0.2496 0.2695 0.2837; neighbours 2 Cr at 1.82–1.98 Å, 1 Mg at 2.01 Å, 1 Na at 2.34 Å
O ×1 at 0.7311 0.7518 0.2822; neighbours 2 Cr at 1.82–2.02 Å, 1 Mg at 2.01 Å, 1 Na at 2.40 Å
O ×1 at 0.7949 0.7166 0.7118; neighbours 2 Cr at 1.68–1.99 Å, 1 Na at 2.30 Å
O ×1 at 0.2294 0.7776 0.4645; neighbours 2 Cr at 1.65–1.97 Å
O ×1 at 0.7715 0.2235 0.5280; neighbours 2 Cr at 1.78–1.98 Å, 1 Mg at 1.98 Å
O ×1 at 0.7070 0.2478 0.9708; neighbours 1 Cr at 1.68 Å, 1 Mg at 1.96 Å, 1 Na at 2.37 Å
O ×1 at 0.2588 0.7128 0.0433; neighbours 1 Cr at 1.59 Å, 1 Na at 2.39 Å
Volume 155.2 Å³ per formula unit, formation energy -614 kcal/mol

---

Be3Ru
Space group P6_3/mmc (No. 194), 8 atoms in the conventional cell
Cell: a = 4.767 Å, c = 3.766 Å
Be ×6 at 0.1617 0.3235 0.2500; neighbours 6 Be at 2.31 Å, 4 Ru at 2.36–2.38 Å
Ru ×2 at 0.3333 0.6667 0.7500; neighbours 12 Be at 2.36–2.38 Å, 6 Ru at 3.33 Å
Volume 37.0 Å³ per formula unit, formation energy -26 kcal/mol

## Relaxed crystal structures (±3 kJ/mol per atom)

Tl2CuPbN6O12
Space group Fmmm (No. 69), 88 atoms in the conventional cell
Cell: a = 10.447 Å, b = 10.489 Å, c = 10.949 Å
Tl ×8 at 0.7500 0.7500 0.7500; neighbours 8 O at 3.05–3.11 Å
Cu ×4 at 0.0000 0.0000 0.5000; neighbours 4 N at 2.03 Å
Pb ×4 at 0.5000 0.5000 0.0000; neighbours 12 O at 2.73–2.78 Å
N ×8 at 0.5000 0.8053 0.0000; neighbours 2 O at 1.24 Å, 1 Cu at 2.04 Å
N ×8 at 0.8053 0.5000 0.0000; neighbours 2 O at 1.24 Å, 1 Cu at 2.03 Å
N ×8 at 0.5000 0.5000 0.7104; neighbours 2 O at 1.25 Å
O ×16 at 0.8979 0.7444 0.5000; neighbours 1 N at 1.24 Å, 1 Pb at 2.78 Å
O ×16 at 0.2441 0.5000 0.5974; neighbours 1 N at 1.24 Å, 1 Pb at 2.76 Å, 2 Tl at 3.11 Å
O ×16 at 0.5000 0.3985 0.7707; neighbours 1 N at 1.25 Å, 1 Pb at 2.73 Å, 2 Tl at 3.05 Å
Volume 299.9 Å³ per formula unit, formation energy -786 kJ/mol

---

NaSO3F
Space group P-3m1 (No. 164), 12 atoms in the conventional cell
Cell: a = 5.465 Å, c = 6.470 Å
Na ×1 at 0.0000 0.0000 0.5000; neighbours 6 O at 2.43 Å
Na ×1 at 0.0000 0.0000 0.0000; neighbours 6 O at 2.34 Å
S ×2 at 0.3333 0.6667 0.2887; neighbours 3 O at 1.44 Å, 1 F at 1.58 Å
O ×6 at 0.1853 0.8147 0.2405; neighbours 1 S at 1.44 Å, 2 Na at 2.34–2.43 Å
F ×2 at 0.3333 0.6667 0.5321; neighbours 1 S at 1.58 Å
Volume 83.7 Å³ per formula unit, formation energy -1149 kJ/mol

---

HoPO4
Space group I4_1/amd (No. 141), 24 atoms in the conventional cell, origin choice 2
Cell: a = 6.869 Å, c = 6.001 Å
Ho ×4 at 0.5000 0.7500 0.3750; neighbours 8 O at 2.30–2.37 Å
P ×4 at 0.0000 0.7500 0.6250; neighbours 4 O at 1.54 Å
O ×16 at 0.0000 0.0751 0.2153; neighbours 1 P at 1.54 Å, 2 Ho at 2.30–2.37 Å
Volume 70.8 Å³ per formula unit, formation energy -1972 kJ/mol